## Crystal structures (computed, from a machine-learned potential, ±3 kJ/mol per atom)

### Sm3RuO7
Space group Cmcm (No. 63), 44 atoms in the conventional cell
Cell: a = 10.665 Å, b = 7.242 Å, c = 7.423 Å
Sm ×8 at 0.2773 0.6944 0.2500; neighbours 7 O at 2.24–2.50 Å
Sm ×4 at 0.5000 0.0000 0.0000; neighbours 8 O at 2.33–2.64 Å
Ru ×4 at 0.5000 0.5000 0.0000; neighbours 6 O at 1.95 Å
O ×4 at 0.5000 0.5866 0.2500; neighbours 2 Ru at 1.96 Å, 2 Sm at 2.50 Å
O ×8 at 0.8693 0.4723 0.2500; neighbours 4 Sm at 2.24–2.33 Å
O ×16 at 0.6274 0.3105 0.4601; neighbours 1 Ru at 1.95 Å, 3 Sm at 2.38–2.64 Å
Volume 143.3 Å³ per formula unit, formation energy -3146 kJ/mol

### Sr4Ru2O9
Space group P321 (No. 150), 45 atoms in the conventional cell
Cell: a = 9.608 Å, c = 8.056 Å
Sr ×3 at 0.0000 0.6759 0.0000; neighbours 10 O at 2.62–3.01 Å
Sr ×3 at 0.0000 0.6496 0.5000; neighbours 8 O at 2.46–2.81 Å
Sr ×6 at 0.3165 0.9802 0.7532; neighbours 9 O at 2.44–2.77 Å
Ru ×2 at 0.0000 0.0000 0.8281; neighbours 6 O at 1.88–2.04 Å
Ru ×2 at 0.3333 0.6667 0.9294; neighbours 6 O at 1.84–2.10 Å
Ru ×2 at 0.3333 0.6667 0.5836; neighbours 6 O at 1.88–2.07 Å
O ×6 at 0.0096 0.8319 0.2809; neighbours 1 Ru at 1.88 Å, 4 Sr at 2.46–2.74 Å
O ×6 at 0.1630 0.6471 0.7544; neighbours 2 Ru at 2.07–2.10 Å, 4 Sr at 2.59–2.77 Å
O ×6 at 0.3160 0.8255 0.0398; neighbours 1 Ru at 1.84 Å, 4 Sr at 2.44–3.01 Å
O ×6 at 0.3127 0.8270 0.4720; neighbours 1 Ru at 1.88 Å, 4 Sr at 2.52–2.81 Å
O ×3 at 0.0000 0.1552 0.0000; neighbours 2 Ru at 2.04 Å, 4 Sr at 2.59–2.70 Å
Volume 214.7 Å³ per formula unit, formation energy -3275 kJ/mol

### Sr3Ru2O7
Space group Ccce (No. 68), 48 atoms in the conventional cell, origin choice 2
Cell: a = 5.470 Å, b = 20.673 Å, c = 5.471 Å
Sr ×8 at 0.0000 0.0636 0.7500; neighbours 9 O at 2.46–2.91 Å
Sr ×4 at 0.0000 0.2500 0.7500; neighbours 12 O at 2.58–2.99 Å
Ru ×8 at 0.5000 0.8472 0.2500; neighbours 6 O at 1.96–2.02 Å
O ×16 at 0.7884 0.8464 0.0385; neighbours 2 Ru at 1.96 Å, 4 Sr at 2.48–2.99 Å
O ×8 at 0.5000 0.9448 0.2500; neighbours 1 Ru at 2.02 Å, 5 Sr at 2.46–2.74 Å
O ×4 at 0.5000 0.7500 0.2500; neighbours 2 Ru at 2.01 Å, 4 Sr at 2.74 Å
Volume 154.7 Å³ per formula unit, formation energy -2537 kJ/mol

### SrRuO3
Space group Pnma (No. 62), 20 atoms in the conventional cell
Cell: a = 5.510 Å, b = 7.818 Å, c = 5.546 Å
Sr ×4 at 0.9765 0.2500 0.4966; neighbours 12 O at 2.48–3.17 Å
Ru ×4 at 0.0000 0.5000 0.0000; neighbours 6 O at 1.98 Å
O ×8 at 0.7195 0.4703 0.2198; neighbours 2 Ru at 1.98 Å, 4 Sr at 2.49–3.17 Å
O ×4 at 0.5040 0.2500 0.5576; neighbours 2 Ru at 1.98 Å, 4 Sr at 2.48–3.08 Å
Volume 59.7 Å³ per formula unit, formation energy -956 kJ/mol

### Sr3Ru2O7
Space group I4/mmm (No. 139), 24 atoms in the conventional cell
Cell: a = 3.892 Å, c = 20.404 Å
Sr ×2 at 0.5000 0.5000 0.0000; neighbours 12 O at 2.75–2.78 Å
Sr ×4 at 0.5000 0.5000 0.1848; neighbours 9 O at 2.43–2.76 Å
Ru ×4 at 0.0000 0.0000 0.0980; neighbours 6 O at 1.95–2.00 Å
O ×8 at 0.0000 0.5000 0.4030; neighbours 2 Ru at 1.95 Å, 4 Sr at 2.65–2.78 Å
O ×4 at 0.5000 0.5000 0.3039; neighbours 1 Ru at 2.00 Å, 5 Sr at 2.43–2.76 Å
O ×2 at 0.0000 0.0000 0.0000; neighbours 2 Ru at 2.00 Å, 4 Sr at 2.75 Å
Volume 154.6 Å³ per formula unit, formation energy -2530 kJ/mol
Same arrangement of atoms: Sr3Mo2O7, Sr3Ti2O7, K3Ni2F7, Ca3Mn2O7

### SrRuO3
Space group Pm-3m (No. 221), 5 atoms in the conventional cell
Cell: a = 3.915 Å
Sr ×1 at 0.0000 0.0000 0.0000; neighbours 12 O at 2.77 Å
Ru ×1 at 0.5000 0.5000 0.5000; neighbours 6 O at 1.96 Å
O ×3 at 0.0000 0.5000 0.5000; neighbours 2 Ru at 1.96 Å, 4 Sr at 2.77 Å
Volume 60.0 Å³ per formula unit, formation energy -943 kJ/mol
Same arrangement of atoms: Ba3AsN, BaTaO3, RbTbO3, CsSmCl3

### Sr12Ru11O36
Space group P2_1 (No. 4), 118 atoms in the conventional cell
Cell: a = 7.824 Å, b = 23.664 Å, c = 7.846 Å, β = 90.84 °
Sr ×2 at 0.9696 0.9251 0.4714; neighbours 12 O at 2.53–3.25 Å
Sr ×2 at 0.9788 0.2532 0.4972; neighbours 12 O at 2.45–3.21 Å
Sr ×2 at 0.9977 0.5833 0.4836; neighbours 11 O at 2.48–3.15 Å
Sr ×2 at 0.4844 0.2510 0.4939; neighbours 12 O at 2.45–3.19 Å
Sr ×2 at 0.4962 0.9204 0.4973; neighbours 12 O at 2.42–3.15 Å
Sr ×2 at 0.5037 0.5834 0.4874; neighbours 11 O at 2.50–3.13 Å
Sr ×2 at 0.9942 0.0841 0.0135; neighbours 11 O at 2.47–3.21 Å
Sr ×2 at 0.9910 0.4163 0.0283; neighbours 12 O at 2.38–3.28 Å
Sr ×2 at 0.0241 0.7512 0.0099; neighbours 12 O at 2.46–3.31 Å
Sr ×2 at 0.4776 0.2512 0.9960; neighbours 12 O at 2.50–3.15 Å
Sr ×2 at 0.5030 0.5843 0.9929; neighbours 11 O at 2.47–3.19 Å
Sr ×2 at 0.5125 0.9270 0.0154; neighbours 13 O at 2.50–3.34 Å
Ru ×2 at 0.2428 0.0010 0.2531; neighbours 6 O at 1.82–2.11 Å
Ru ×2 at 0.2409 0.3342 0.2592; neighbours 6 O at 1.98–2.04 Å
Ru ×2 at 0.2600 0.6677 0.2443; neighbours 6 O at 1.92–2.01 Å
Ru ×2 at 0.2625 0.8348 0.2459; neighbours 6 O at 1.98–2.04 Å
Ru ×2 at 0.2354 0.1682 0.2543; neighbours 6 O at 1.92–2.01 Å
Ru ×2 at 0.2524 0.5001 0.2443; neighbours 6 O at 1.81–2.11 Å
Ru ×2 at 0.2473 0.0012 0.7545; neighbours 6 O at 1.94–1.99 Å
Ru ×2 at 0.2613 0.8374 0.7449; neighbours 6 O at 1.94–2.02 Å
Ru ×2 at 0.2390 0.1672 0.7541; neighbours 6 O at 1.95–2.01 Å
Ru ×2 at 0.2614 0.6709 0.7446; neighbours 5 O at 1.95–2.07 Å
Ru ×2 at 0.2394 0.3300 0.7594; neighbours 6 O at 1.94–2.00 Å
O ×2 at 0.2373 0.9193 0.2878; neighbours 2 Ru at 1.95–2.04 Å, 4 Sr at 2.56–3.06 Å
O ×2 at 0.2138 0.2516 0.2928; neighbours 2 Ru at 1.98–2.01 Å, 4 Sr at 2.46–3.13 Å
O ×2 at 0.2114 0.5882 0.2538; neighbours 2 Ru at 1.92–2.11 Å, 4 Sr at 2.48–3.09 Å
O ×2 at 0.9998 0.9857 0.7354; neighbours 2 Ru at 1.97–2.01 Å, 4 Sr at 2.48–3.19 Å
O ×2 at 0.9893 0.1806 0.7268; neighbours 2 Ru at 1.99 Å, 4 Sr at 2.49–3.21 Å
O ×2 at 0.9889 0.3229 0.7284; neighbours 2 Ru at 1.98–2.00 Å, 4 Sr at 2.45–3.23 Å
O ×2 at 0.9853 0.5157 0.7364; neighbours 1 Ru at 1.82 Å, 4 Sr at 2.55–3.28 Å
O ×2 at 0.0074 0.8492 0.7087; neighbours 2 Ru at 1.99–2.02 Å, 4 Sr at 2.60–3.31 Å
O ×2 at 0.0164 0.6571 0.7160; neighbours 2 Ru at 1.95–2.00 Å, 4 Sr at 2.53–3.21 Å
O ×2 at 0.2542 0.0136 0.5098; neighbours 2 Ru at 1.94–2.04 Å, 4 Sr at 2.51–3.07 Å
O ×2 at 0.2643 0.1560 0.5038; neighbours 2 Ru at 1.99 Å, 4 Sr at 2.50–3.21 Å
O ×2 at 0.2912 0.6707 0.4972; neighbours 2 Ru at 1.96–2.00 Å, 4 Sr at 2.59–3.09 Å
O ×2 at 0.2706 0.3453 0.5105; neighbours 2 Ru at 2.00 Å, 4 Sr at 2.55–3.16 Å
O ×2 at 0.2946 0.8277 0.4956; neighbours 2 Ru at 1.98 Å, 3 Sr at 2.51–2.77 Å
O ×2 at 0.2612 0.5130 0.4722; neighbours 1 Ru at 1.81 Å, 4 Sr at 2.53–2.91 Å
O ×2 at 0.2924 0.9205 0.7357; neighbours 2 Ru at 1.95–1.98 Å, 4 Sr at 2.48–3.25 Å
O ×2 at 0.2742 0.2481 0.7215; neighbours 2 Ru at 1.95–1.98 Å, 4 Sr at 2.45–3.17 Å
O ×2 at 0.1989 0.4091 0.8103; neighbours 1 O at 1.42 Å, 1 Ru at 1.94 Å, 3 Sr at 2.38–2.66 Å
O ×2 at 0.2975 0.4478 0.7146; neighbours 1 O at 1.42 Å, 3 Sr at 2.42–2.62 Å
O ×2 at 0.2079 0.0837 0.7852; neighbours 2 Ru at 1.99 Å, 4 Sr at 2.47–3.13 Å
O ×2 at 0.2196 0.7570 0.7641; neighbours 2 Ru at 1.94–2.07 Å, 4 Sr at 2.48–3.10 Å
O ×2 at 0.2392 0.9881 0.0027; neighbours 2 Ru at 1.97 Å, 4 Sr at 2.49–3.04 Å
O ×2 at 0.2115 0.1805 0.0037; neighbours 2 Ru at 1.99 Å, 4 Sr at 2.49–3.19 Å
O ×2 at 0.2441 0.5138 0.0156; neighbours 1 Ru at 1.82 Å, 4 Sr at 2.51–3.04 Å
O ×2 at 0.2310 0.8429 0.9969; neighbours 2 Ru at 1.98–2.00 Å, 4 Sr at 2.46–3.15 Å
O ×2 at 0.2096 0.3204 0.0097; neighbours 2 Ru at 1.99 Å, 4 Sr at 2.46–3.34 Å
O ×2 at 0.2356 0.6607 0.9905; neighbours 2 Ru at 1.96–2.00 Å, 4 Sr at 2.55–3.10 Å
O ×2 at 0.4932 0.0164 0.7681; neighbours 2 Ru at 1.96–2.03 Å, 4 Sr at 2.47–3.11 Å
O ×2 at 0.5103 0.8228 0.7705; neighbours 2 Ru at 1.98 Å, 4 Sr at 2.50–3.15 Å
O ×2 at 0.4904 0.1570 0.7807; neighbours 2 Ru at 1.98 Å, 4 Sr at 2.47–3.17 Å
O ×2 at 0.4870 0.3434 0.7904; neighbours 2 Ru at 1.97–2.00 Å, 4 Sr at 2.50–3.19 Å
O ×2 at 0.5285 0.5140 0.7454; neighbours 1 Ru at 1.82 Å, 4 Sr at 2.57–2.93 Å
O ×2 at 0.5104 0.6747 0.7717; neighbours 2 Ru at 1.96–2.01 Å, 4 Sr at 2.57–3.10 Å
O ×2 at 0.7058 0.2516 0.7740; neighbours 2 Ru at 1.99–2.01 Å, 4 Sr at 2.51–3.07 Å
O ×2 at 0.7445 0.5887 0.7921; neighbours 2 Ru at 1.92–2.11 Å, 4 Sr at 2.48–3.15 Å
O ×2 at 0.7104 0.9186 0.7656; neighbours 2 Ru at 1.95–2.04 Å, 4 Sr at 2.52–3.10 Å
Volume 726.3 Å³ per formula unit, formation energy -10822 kJ/mol

### Sr8Ru7O24
Space group P4/m (No. 83), 117 atoms in the conventional cell
Cell: a = 5.460 Å, c = 47.999 Å
Sr ×4 at 0.5000 0.0000 0.0376; neighbours 12 O at 2.62–3.26 Å
Sr ×4 at 0.0000 0.5000 0.1293; neighbours 12 O at 2.63–3.24 Å
Sr ×4 at 0.5000 0.0000 0.2043; neighbours 12 O at 2.58–3.25 Å
Sr ×4 at 0.0000 0.5000 0.2923; neighbours 12 O at 2.49–3.06 Å
Sr ×4 at 0.5000 0.0000 0.3755; neighbours 12 O at 2.53–3.05 Å
Sr ×4 at 0.0000 0.5000 0.4585; neighbours 12 O at 2.53–3.04 Å
Ru ×2 at 0.0000 0.0000 0.0828; neighbours 6 O at 1.80–2.07 Å
Ru ×2 at 0.5000 0.5000 0.0841; neighbours 6 O at 1.81–2.03 Å
Ru ×2 at 0.0000 0.0000 0.2503; neighbours 6 O at 1.91–2.01 Å
Ru ×2 at 0.0000 0.0000 0.1665; neighbours 6 O at 1.86–2.11 Å
Ru ×2 at 0.5000 0.5000 0.3339; neighbours 6 O at 1.95–2.01 Å
Ru ×2 at 0.5000 0.5000 0.2498; neighbours 6 O at 1.80–2.09 Å
Ru ×2 at 0.0000 0.0000 0.4170; neighbours 6 O at 1.96–1.99 Å
Ru ×2 at 0.0000 0.0000 0.3339; neighbours 6 O at 1.96–2.00 Å
Ru ×1 at 0.5000 0.5000 0.5000; neighbours 6 O at 1.96–1.99 Å
Ru ×2 at 0.5000 0.5000 0.4170; neighbours 6 O at 1.97–1.99 Å
Ru ×1 at 0.0000 0.0000 0.5000; neighbours 6 O at 1.96–1.99 Å
Ru ×1 at 0.5000 0.5000 0.0000; neighbours 6 O at 1.85–2.01 Å
O ×2 at 0.0000 0.0000 0.0453; neighbours 1 Ru at 1.80 Å, 4 Sr at 2.75 Å
O ×8 at 0.3093 0.1897 0.0838; neighbours 2 Ru at 1.98 Å, 4 Sr at 2.63–3.26 Å
O ×2 at 0.5000 0.5000 0.1219; neighbours 1 Ru at 1.81 Å, 4 Sr at 2.75 Å
O ×2 at 0.5000 0.5000 0.0419; neighbours 2 Ru at 2.01–2.03 Å, 4 Sr at 2.74 Å
O ×8 at 0.7635 0.7559 0.1679; neighbours 1 Ru at 1.86 Å, 4 Sr at 2.58–2.70 Å
O ×2 at 0.0000 0.0000 0.2105; neighbours 2 Ru at 1.91–2.11 Å, 4 Sr at 2.75 Å
O ×2 at 0.0000 0.0000 0.1260; neighbours 2 Ru at 1.94–2.07 Å, 4 Sr at 2.73 Å
O ×8 at 0.3020 0.1966 0.2513; neighbours 2 Ru at 1.97 Å, 4 Sr at 2.49–3.25 Å
O ×2 at 0.5000 0.5000 0.2933; neighbours 2 Ru at 1.95–2.09 Å, 4 Sr at 2.73 Å
O ×2 at 0.5000 0.5000 0.2123; neighbours 1 Ru at 1.80 Å, 4 Sr at 2.76 Å
O ×8 at 0.7959 0.7038 0.3342; neighbours 2 Ru at 1.96 Å, 4 Sr at 2.53–3.04 Å
O ×2 at 0.0000 0.0000 0.3756; neighbours 2 Ru at 1.99–2.00 Å, 4 Sr at 2.73 Å
O ×2 at 0.0000 0.0000 0.2922; neighbours 2 Ru at 2.00 Å, 4 Sr at 2.73 Å
O ×8 at 0.2976 0.2023 0.4171; neighbours 2 Ru at 1.96 Å, 4 Sr at 2.53–3.05 Å
O ×2 at 0.5000 0.5000 0.4586; neighbours 2 Ru at 1.99 Å, 4 Sr at 2.73 Å
O ×2 at 0.5000 0.5000 0.3759; neighbours 2 Ru at 1.98–2.01 Å, 4 Sr at 2.73 Å
O ×4 at 0.7973 0.7027 0.5000; neighbours 2 Ru at 1.96 Å, 4 Sr at 2.53–3.04 Å
O ×2 at 0.0000 0.0000 0.5415; neighbours 2 Ru at 1.99 Å, 4 Sr at 2.73 Å
O ×4 at 0.7447 0.7355 0.0000; neighbours 1 Ru at 1.85 Å, 4 Sr at 2.62–2.67 Å
Volume 477.0 Å³ per formula unit, formation energy -7329 kJ/mol